Crystal structures (calculated, ±0.05 eV per atom)

### Mg6CoBO8
Space group Amm2 (No. 38), 32 atoms in the conventional cell
Cell: a = 8.022 Å, b = 5.988 Å, c = 6.047 Å
Mg ×2; neighbours 6 O at 2.02–2.13 Å
Mg ×2; neighbours 6 O at 1.99–2.17 Å
Mg ×8; neighbours 6 O at 2.01–2.34 Å
Co ×2; neighbours 4 O at 2.12 Å
B ×2; neighbours 4 O at 1.47–1.54 Å
O ×4; neighbours 1 B at 1.54 Å, 4 Mg at 2.08–2.34 Å
O ×4; neighbours 6 Mg at 1.99–2.13 Å
O ×4; neighbours 4 Mg at 2.03–2.13 Å, 2 Co at 2.12 Å
O ×4; neighbours 1 B at 1.47 Å, 4 Mg at 2.01–2.17 Å
Volume 145.3 Å³ per formula unit, formation energy -42.72 eV per formula unit

### MnCoB
Space group Fmmm (No. 69), 24 atoms in the conventional cell
Cell: a = 4.205 Å, b = 7.009 Å, c = 7.264 Å
Mn ×8; neighbours 4 B at 2.18 Å, 3 Mn at 2.29–2.43 Å, 8 Co at 2.65–2.68 Å
Co ×8; neighbours 4 B at 2.13 Å, 3 Co at 2.42 Å, 8 Mn at 2.65–2.68 Å
B ×8; neighbours 4 Co at 2.13 Å, 4 Mn at 2.18 Å
Volume 26.8 Å³ per formula unit, formation energy -0.75 eV per formula unit

### Mn3Co20B6
Space group Fm-3m (No. 225), 116 atoms in the conventional cell
Cell: a = 10.457 Å
Mn ×4; neighbours 12 Co at 2.53 Å, 6 B at 2.86 Å
Mn ×8; neighbours 16 Co at 2.41–2.86 Å
Co ×32; neighbours 3 B at 2.08 Å, 1 Mn at 2.41 Å, 9 Co at 2.45–2.59 Å
Co ×48; neighbours 2 B at 2.09 Å, 9 Co at 2.33–2.59 Å, 3 Mn at 2.53–2.86 Å
B ×24; neighbours 8 Co at 2.08 Å, 1 Mn at 2.86 Å
Volume 285.8 Å³ per formula unit, formation energy -4.68 eV per formula unit
Same arrangement of atoms: Zr3Ni20B6, Sc3Ni20B6, Gd3Pd20P6, Nd3Pd20P6

### CoMnB2O5
Space group P-1 (No. 2), 18 atoms in the conventional cell
Cell: a = 3.202 Å, b = 6.178 Å, c = 9.355 Å, α = 104.33 °, β = 90.05 °, γ = 91.92 °
Mn ×2; neighbours 6 O at 2.05–2.40 Å
Co ×2; neighbours 6 O at 2.04–2.17 Å
B ×2; neighbours 3 O at 1.34–1.41 Å
B ×2; neighbours 3 O at 1.35–1.42 Å
O ×2; neighbours 1 B at 1.35 Å, 1 Co at 2.04 Å, 2 Mn at 2.28–2.40 Å
O ×2; neighbours 2 B at 1.41–1.42 Å, 1 Mn at 2.21 Å
O ×2; neighbours 1 B at 1.36 Å, 3 Co at 2.07–2.15 Å
O ×2; neighbours 1 B at 1.36 Å, 2 Co at 2.10–2.17 Å, 1 Mn at 2.13 Å
O ×2; neighbours 1 B at 1.34 Å, 2 Mn at 2.05–2.10 Å
Volume 89.6 Å³ per formula unit, formation energy -20.62 eV per formula unit

### Mo2CoB2
Space group Immm (No. 71), 10 atoms in the conventional cell
Cell: a = 3.164 Å, b = 4.541 Å, c = 7.075 Å
Co ×2; neighbours 4 B at 2.08 Å, 8 Mo at 2.64–2.68 Å, 2 Co at 3.16 Å
B ×4; neighbours 1 B at 1.85 Å, 2 Co at 2.08 Å, 6 Mo at 2.32–2.50 Å
Mo ×4; neighbours 6 B at 2.32–2.50 Å, 4 Co at 2.64–2.68 Å, 7 Mo at 2.85–3.16 Å
Volume 50.8 Å³ per formula unit, formation energy -2.41 eV per formula unit

### MoCoB
Space group Pnma (No. 62), 12 atoms in the conventional cell
Cell: a = 5.726 Å, b = 3.229 Å, c = 6.598 Å
Co ×4; neighbours 4 B at 2.08–2.21 Å, 4 Co at 2.43–3.23 Å, 6 Mo at 2.59–2.67 Å
B ×4; neighbours 4 Co at 2.08–2.21 Å, 5 Mo at 2.37–2.42 Å
Mo ×4; neighbours 5 B at 2.37–2.42 Å, 6 Co at 2.59–2.67 Å, 6 Mo at 2.82–3.23 Å
Volume 30.5 Å³ per formula unit, formation energy -1.27 eV per formula unit